Relaxed crystal structures (calculated, from a machine-learned potential, ±0.05 eV per atom)

### SrAsO5
Space group P-1 (No. 2), 56 atoms in the conventional cell
Cell: a = 7.057 Å, b = 8.899 Å, c = 13.927 Å, α = 89.90 °, β = 86.47 °, γ = 89.92 °
Sr ×2 at 0.6534 0.1795 0.9387; neighbours 9 O at 2.46–3.32 Å
Sr ×2 at 0.1555 0.3135 0.0348; neighbours 8 O at 2.43–2.94 Å
Sr ×2 at 0.3481 0.6796 0.5618; neighbours 9 O at 2.46–3.35 Å
Sr ×2 at 0.8452 0.8137 0.4651; neighbours 8 O at 2.43–2.94 Å
As ×2 at 0.6233 0.0646 0.6132; neighbours 4 O at 1.64–1.88 Å
As ×2 at 0.1431 0.4639 0.3811; neighbours 4 O at 1.63–1.86 Å
As ×2 at 0.3771 0.5651 0.8869; neighbours 4 O at 1.64–1.88 Å
As ×2 at 0.8562 0.9622 0.1188; neighbours 4 O at 1.63–1.86 Å
O ×2 at 0.8219 0.0757 0.5419; neighbours 1 As at 1.67 Å, 3 Sr at 2.54–2.91 Å
O ×2 at 0.3241 0.4401 0.4519; neighbours 1 As at 1.67 Å, 3 Sr at 2.54–2.77 Å
O ×2 at 0.1778 0.5755 0.9577; neighbours 1 As at 1.67 Å, 3 Sr at 2.55–2.91 Å
O ×2 at 0.6748 0.9386 0.0483; neighbours 1 As at 1.67 Å, 3 Sr at 2.54–2.76 Å
O ×2 at 0.4831 0.2081 0.5922; neighbours 1 As at 1.65 Å, 2 Sr at 2.50–2.59 Å
O ×2 at 0.9963 0.3199 0.3966; neighbours 1 As at 1.65 Å, 2 Sr at 2.46–2.57 Å
O ×2 at 0.5160 0.7090 0.9075; neighbours 1 As at 1.65 Å, 2 Sr at 2.51–2.59 Å
O ×2 at 0.0023 0.8174 0.1046; neighbours 1 As at 1.65 Å, 2 Sr at 2.47–2.58 Å
O ×2 at 0.5420 0.8918 0.6112; neighbours 1 As at 1.64 Å, 2 Sr at 2.46–2.94 Å
O ×2 at 0.0567 0.6340 0.3827; neighbours 1 As at 1.63 Å, 2 Sr at 2.43–3.35 Å
O ×2 at 0.4599 0.3926 0.8894; neighbours 1 As at 1.64 Å, 2 Sr at 2.46–2.94 Å
O ×2 at 0.9432 0.1320 0.1150; neighbours 1 As at 1.63 Å, 2 Sr at 2.43–3.32 Å
O ×2 at 0.6756 0.1048 0.7413; neighbours 1 O at 1.33 Å, 1 As at 1.88 Å, 1 Sr at 2.82 Å
O ×2 at 0.2536 0.4364 0.2576; neighbours 1 O at 1.32 Å, 1 As at 1.86 Å
O ×2 at 0.3249 0.6045 0.7586; neighbours 1 O at 1.33 Å, 1 As at 1.88 Å, 1 Sr at 2.81 Å
O ×2 at 0.7460 0.9376 0.2427; neighbours 1 O at 1.32 Å, 1 As at 1.86 Å
O ×2 at 0.6960 0.9800 0.7921; neighbours 1 O at 1.33 Å, 1 Sr at 2.71 Å
O ×2 at 0.1167 0.4607 0.1986; neighbours 1 O at 1.32 Å, 1 Sr at 2.63 Å
O ×2 at 0.3053 0.4794 0.7082; neighbours 1 O at 1.33 Å, 1 Sr at 2.71 Å
O ×2 at 0.8828 0.9631 0.3014; neighbours 1 O at 1.32 Å, 1 Sr at 2.64 Å
Volume 109.1 Å³ per formula unit, formation energy -11.69 eV per formula unit

### Dy2Co3Ge5
Space group C2/c (No. 15), 40 atoms in the conventional cell
Cell: a = 10.991 Å, b = 11.708 Å, c = 5.679 Å, β = 119.20 °
Dy ×8 at 0.7678 0.6387 0.7680; neighbours 10 Ge at 2.88–3.19 Å, 7 Co at 3.03–3.51 Å, 4 Dy at 3.86–4.31 Å
Co ×4 at 0.0000 0.0038 0.7500; neighbours 6 Ge at 2.39–2.72 Å, 2 Co at 2.84 Å, 4 Dy at 3.30–3.41 Å
Co ×8 at 0.9018 0.3596 0.8777; neighbours 5 Ge at 2.30–2.40 Å, 5 Dy at 3.03–3.51 Å, 1 Co at 3.13 Å
Ge ×4 at 0.0000 0.5096 0.7500; neighbours 4 Co at 2.35–2.40 Å, 2 Ge at 2.85 Å, 4 Dy at 3.01–3.19 Å
Ge ×4 at 0.0000 0.7717 0.7500; neighbours 3 Co at 2.40–2.72 Å, 4 Ge at 2.63–2.84 Å, 4 Dy at 3.03–3.16 Å
Ge ×8 at 0.6694 0.4067 0.6742; neighbours 3 Co at 2.30–2.45 Å, 2 Ge at 2.63 Å, 4 Dy at 2.88–3.19 Å
Ge ×4 at 0.0000 0.7860 0.2500; neighbours 3 Co at 2.32–2.46 Å, 4 Ge at 2.63–2.84 Å, 4 Dy at 3.03–3.19 Å
Volume 159.5 Å³ per formula unit, formation energy -6.46 eV per formula unit

### TlCrO4
Space group Pnma (No. 62), 48 atoms in the conventional cell
Cell: a = 14.440 Å, b = 5.713 Å, c = 8.592 Å
Tl ×4 at 0.1020 0.7500 0.3121; neighbours 6 O at 2.20–2.26 Å
Tl ×4 at 0.8716 0.7500 0.0340; neighbours 9 O at 2.71–3.10 Å
Cr ×4 at 0.9634 0.2500 0.2836; neighbours 4 O at 1.59–1.70 Å
Cr ×4 at 0.2845 0.7500 0.0108; neighbours 4 O at 1.59–1.68 Å
O ×4 at 0.6449 0.7500 0.7524; neighbours 1 Cr at 1.59 Å
O ×8 at 0.2989 0.9923 0.9031; neighbours 1 Cr at 1.68 Å, 2 Tl at 2.20–2.92 Å
O ×4 at 0.9852 0.2500 0.4718; neighbours 1 Cr at 1.65 Å, 1 Tl at 2.24 Å
O ×4 at 0.6440 0.2500 0.8480; neighbours 1 Cr at 1.59 Å, 1 Tl at 2.71 Å
O ×8 at 0.4883 0.5119 0.6974; neighbours 1 Cr at 1.70 Å, 3 Tl at 2.22–2.94 Å
O ×4 at 0.6766 0.7500 0.4186; neighbours 1 Cr at 1.67 Å, 3 Tl at 2.26–3.10 Å
Volume 88.6 Å³ per formula unit, formation energy -8.36 eV per formula unit

### Cs3SmP2S8
Space group P2_1/c (No. 14), 56 atoms in the conventional cell
Cell: a = 15.201 Å, b = 6.858 Å, c = 19.671 Å, β = 130.21 °
Cs ×4 at 0.6566 0.2614 0.3790; neighbours 9 S at 3.43–3.72 Å
Cs ×4 at 0.5551 0.2547 0.1049; neighbours 10 S at 3.46–4.12 Å
Cs ×4 at 0.9216 0.7547 0.5252; neighbours 11 S at 3.40–4.09 Å
Sm ×4 at 0.1500 0.2338 0.2718; neighbours 8 S at 2.83–3.14 Å
P ×4 at 0.3098 0.2583 0.2246; neighbours 4 S at 2.00–2.06 Å
P ×4 at 0.1556 0.7250 0.8737; neighbours 4 S at 2.03–2.05 Å
S ×4 at 0.2048 0.0054 0.6869; neighbours 1 P at 2.05 Å, 1 Sm at 2.91 Å, 4 Cs at 3.60–3.74 Å
S ×4 at 0.0568 0.7499 0.9096; neighbours 1 P at 2.04 Å, 1 Sm at 2.85 Å, 4 Cs at 3.57–3.93 Å
S ×4 at 0.2622 0.4888 0.9324; neighbours 1 P at 2.04 Å, 1 Sm at 2.87 Å, 4 Cs at 3.59–3.80 Å
S ×4 at 0.0439 0.6637 0.7402; neighbours 1 P at 2.05 Å, 2 Sm at 2.89–3.02 Å, 1 Cs at 3.40 Å
S ×4 at 0.6126 0.7356 0.8276; neighbours 1 P at 2.00 Å, 5 Cs at 3.43–3.69 Å
S ×4 at 0.7913 0.9866 0.8157; neighbours 1 P at 2.06 Å, 1 Sm at 2.83 Å, 4 Cs at 3.47–3.82 Å
S ×4 at 0.5891 0.7471 0.6401; neighbours 1 P at 2.04 Å, 1 Sm at 3.14 Å, 4 Cs at 3.46–3.79 Å
S ×4 at 0.2513 0.5290 0.4094; neighbours 1 P at 2.03 Å, 1 Sm at 2.90 Å, 4 Cs at 3.49–4.12 Å
Volume 391.5 Å³ per formula unit, formation energy -18.23 eV per formula unit

### Mg4Si7
Space group Cm (No. 8), 44 atoms in the conventional cell
Cell: a = 28.076 Å, b = 3.855 Å, c = 7.710 Å, β = 99.09 °
Mg ×2 at 0.6339 0.5000 0.2144; neighbours 5 Si at 2.72–2.90 Å
Mg ×2 at 0.4331 0.5000 0.3538; neighbours 3 Si at 2.66–2.90 Å, 6 Mg at 3.09–3.37 Å
Mg ×2 at 0.3582 0.0000 0.1501; neighbours 6 Si at 2.74–2.93 Å, 3 Mg at 3.08 Å
Mg ×2 at 0.5015 0.0000 0.6454; neighbours 5 Si at 2.64–2.92 Å, 5 Mg at 3.11–3.33 Å
Mg ×2 at 0.5871 0.5000 0.6225; neighbours 7 Si at 2.78–2.93 Å, 2 Mg at 3.11 Å
Mg ×2 at 0.2342 0.5000 0.4330; neighbours 7 Si at 2.77–3.05 Å
Mg ×2 at 0.3671 0.0000 0.6284; neighbours 7 Si at 2.72–3.04 Å
Mg ×2 at 0.4564 0.0000 0.0185; neighbours 8 Si at 2.75–3.10 Å, 4 Mg at 3.08–3.37 Å
Si ×2 at 0.6375 0.0000 0.4659; neighbours 2 Si at 2.38–2.40 Å, 5 Mg at 2.72–2.78 Å
Si ×2 at 0.6525 0.0000 0.7789; neighbours 4 Si at 2.35–2.39 Å, 2 Mg at 2.80 Å
Si ×2 at 0.1991 0.0000 0.8567; neighbours 4 Si at 2.31–2.35 Å
Si ×2 at 0.2287 0.0000 0.1542; neighbours 3 Si at 2.31–2.41 Å, 3 Mg at 2.77–2.87 Å
Si ×2 at 0.4459 0.5000 0.7342; neighbours 1 Si at 2.38 Å, 7 Mg at 2.64–2.95 Å
Si ×2 at 0.3874 0.5000 0.9262; neighbours 2 Si at 2.38 Å, 6 Mg at 2.75–2.98 Å
Si ×2 at 0.2790 0.5000 0.1320; neighbours 4 Si at 2.37–2.45 Å, 3 Mg at 2.81–2.93 Å
Si ×2 at 0.5899 0.0000 0.9571; neighbours 3 Si at 2.39–2.46 Å, 2 Mg at 2.90 Å
Si ×2 at 0.5163 0.5000 0.2212; neighbours 3 Si at 2.39–2.44 Å, 3 Mg at 2.69–2.86 Å
Si ×2 at 0.2628 0.0000 0.6919; neighbours 3 Si at 2.35–2.41 Å, 3 Mg at 2.80–3.04 Å
Si ×2 at 0.3398 0.5000 0.3833; neighbours 1 Si at 2.37 Å, 6 Mg at 2.66–3.05 Å
Si ×2 at 0.5516 0.0000 0.3749; neighbours 3 Si at 2.39 Å, 3 Mg at 2.69–2.78 Å
Si ×2 at 0.5348 0.5000 0.9225; neighbours 3 Si at 2.44–2.46 Å, 5 Mg at 2.92–3.10 Å
Si ×2 at 0.3020 0.5000 0.8385; neighbours 4 Si at 2.38–2.45 Å
Volume 206.0 Å³ per formula unit, formation energy 1.32 eV per formula unit

### Ba4Cu6PrLuO14
Space group Pmmm (No. 47), 26 atoms in the conventional cell
Cell: a = 3.813 Å, b = 3.872 Å, c = 23.264 Å
Ba ×2 at 0.5000 0.0000 0.8438; neighbours 10 O at 2.73–2.97 Å
Ba ×2 at 0.5000 0.0000 0.3387; neighbours 10 O at 2.73–2.98 Å
Pr ×1 at 0.5000 0.0000 0.5000; neighbours 8 O at 2.42–2.44 Å
Lu ×1 at 0.5000 0.0000 0.0000; neighbours 8 O at 2.35–2.37 Å
Cu ×2 at 0.0000 0.5000 0.9298; neighbours 5 O at 1.92–2.29 Å
Cu ×2 at 0.0000 0.5000 0.4239; neighbours 5 O at 1.93–2.24 Å
Cu ×2 at 0.0000 0.5000 0.7521; neighbours 4 O at 1.84–1.94 Å
O ×2 at 0.0000 0.0000 0.9408; neighbours 2 Cu at 1.95 Å, 2 Lu at 2.35 Å, 2 Ba at 2.95 Å
O ×2 at 0.0000 0.0000 0.4357; neighbours 2 Cu at 1.96 Å, 2 Pr at 2.42 Å, 2 Ba at 2.95 Å
O ×2 at 0.0000 0.5000 0.8313; neighbours 2 Cu at 1.84–2.29 Å, 4 Ba at 2.73 Å
O ×2 at 0.0000 0.5000 0.3275; neighbours 2 Cu at 1.85–2.24 Å, 4 Ba at 2.73 Å
O ×2 at 0.0000 0.0000 0.7520; neighbours 2 Cu at 1.94 Å, 4 Ba at 2.84–2.86 Å
O ×2 at 0.5000 0.5000 0.9409; neighbours 2 Cu at 1.92 Å, 2 Lu at 2.37 Å, 2 Ba at 2.97 Å
O ×2 at 0.5000 0.5000 0.4358; neighbours 2 Cu at 1.93 Å, 2 Pr at 2.44 Å, 2 Ba at 2.98 Å
Volume 343.4 Å³ per formula unit, formation energy -54.24 eV per formula unit

### KPt
Space group P-6m2 (No. 187), 2 atoms in the conventional cell
Cell: a = 2.929 Å, c = 5.295 Å
K ×1 at 0.6667 0.3333 0.5000; neighbours 12 K at 2.93–5.07 Å, 6 Pt at 3.14 Å
Pt ×1 at 0.3333 0.6667 0.0000; neighbours 6 Pt at 2.93 Å, 6 K at 3.14 Å
Volume 39.3 Å³ per formula unit, formation energy 0.75 eV per formula unit

### BiO2
Space group C2/c (No. 15), 24 atoms in the conventional cell
Cell: a = 12.353 Å, b = 5.098 Å, c = 5.538 Å, β = 107.82 °
Bi ×4 at 0.5000 0.2315 0.2500; neighbours 6 O at 2.15–2.81 Å
Bi ×4 at 0.7500 0.2500 0.0000; neighbours 6 O at 2.07–2.11 Å
O ×8 at 0.9068 0.4130 0.0254; neighbours 3 Bi at 2.07–2.30 Å
O ×8 at 0.6796 0.4349 0.6502; neighbours 3 Bi at 2.09–2.81 Å
Volume 41.5 Å³ per formula unit, formation energy -3.07 eV per formula unit